Polymorphs of CaTiH6O2F6 (calculated, machine-learned potential, ±7 meV/atom)

A) C2, 186.0 Å³ per formula unit, relative energy 28 meV/atom; a = 12.569 Å, b = 5.157 Å, c = 5.771 Å, β = 95.9 °
   Ca: 6 F at 2.25–2.30 Å
   Ti: 6 F at 2.09–2.18 Å
   H: 1 O at 0.99–1.04 Å
   O: 3 H at 0.99–1.04 Å
   F: 1 Ti at 2.09–2.18 Å, 1 Ca at 2.25–2.30 Å

B) C2, 178.0 Å³ per formula unit, relative energy 13 meV/atom; a = 12.188 Å, b = 6.650 Å, c = 4.594 Å, β = 107.0 °
   Ca: 4 F at 2.23–2.32 Å, 2 O at 2.35 Å
   Ti: 6 F at 2.07–2.20 Å
   H: 0 to 1 O at 0.96 Å, 0 to 1 F at 1.03 Å
   O: 2 H at 0.96 Å, 1 Ca at 2.35 Å
   F: 0 to 1 H at 1.03 Å, 1 Ti at 2.07–2.20 Å, 0 to 1 Ca at 2.23–2.32 Å

C) P-3m1, 251.6 Å³ per formula unit, relative energy 0 meV/atom; a = 6.870 Å, c = 6.156 Å
   Ca: 6 F at 2.26 Å
   Ti: 6 F at 2.14 Å
   H: 1 O at 1.01 Å
   O: 3 H at 1.01 Å
   F: 1 Ti at 2.14 Å, 1 Ca at 2.26 Å

Polymorphs of CaTm2S4

a) Cmc2_1, 159.5 Å³ per formula unit, relative energy 15 meV/atom
   Ca: 7 S at 2.76–3.41 Å
   Tm: 6 S at 2.61–2.73 Å
   Tm: 6 S at 2.61–2.74 Å
   S: 2 Tm at 2.61 Å, 2 Ca at 2.76 Å
   S: 3 Tm at 2.67–2.73 Å, 2 Ca at 2.95 Å
   S: 3 Tm at 2.68–2.74 Å, 2 Ca at 2.99 Å
   S: 4 Tm at 2.72 Å, 1 Ca at 3.41 Å

b) Pnma, 159.4 Å³ per formula unit, relative energy 0 meV/atom
   Ca: 7 S at 2.86–2.99 Å
   Tm: 6 S at 2.68–2.77 Å
   Tm: 6 S at 2.66–2.73 Å
   S: 3 Tm at 2.71 Å, 2 Ca at 2.99 Å
   S: 3 Tm at 2.69 Å, 2 Ca at 2.89 Å
   S: 2 Tm at 2.66 Å, 3 Ca at 2.86–2.91 Å
   S: 4 Tm at 2.68–2.77 Å